Crystal structures (calculated, ±0.05 eV per atom)

Rb2Ni3Se2
Space group Fddd (No. 70), 112 atoms in the conventional cell, origin choice 2
Cell: a = 10.463 Å, b = 11.435 Å, c = 32.223 Å
Rb ×32 at 0.5966 0.9378 0.9324
Ni ×32 at 0.0284 0.0444 0.2578
Ni ×16 at 0.0000 0.0000 0.0000
Se ×32 at 0.3531 0.6067 0.9655
Volume 240.9 Å³ per formula unit, formation energy -1.90 eV per formula unit

Cr2Co21B6
Space group Fm-3m (No. 225), 116 atoms in the conventional cell
Cell: a = 10.375 Å
Cr ×8 at 0.2500 0.7500 0.2500
Co ×4 at 0.5000 0.0000 0.5000
Co ×32 at 0.3802 0.8802 0.1198
Co ×48 at 0.6696 0.6696 0.0000
B ×24 at 0.0000 0.5000 0.2240
Volume 279.2 Å³ per formula unit, formation energy -3.91 eV per formula unit
Same arrangement of atoms: Zr2Ni21B6, Sc2Ni21B6, Nb2Co21B6, W2Co21B6

CaTbHg2
Space group Fm-3m (No. 225), 16 atoms in the conventional cell
Cell: a = 7.380 Å
Ca ×4 at 0.0000 0.0000 0.0000
Tb ×4 at 0.0000 0.5000 0.0000
Hg ×8 at 0.7500 0.2500 0.2500
Volume 100.5 Å³ per formula unit, formation energy -2.48 eV per formula unit
Same arrangement of atoms: BaHg2Pb, SmTmHg2, TbErHg2, CaLaCd2

Li2V3SbO8
Space group P4_332 (No. 212), 56 atoms in the conventional cell
Cell: a = 8.431 Å
Li ×8 at 0.5021 0.5021 0.5021
V ×12 at 0.6179 0.6321 0.1250
Sb ×4 at 0.6250 0.3750 0.8750
O ×24 at 0.6087 0.6103 0.8815
O ×8 at 0.6152 0.1152 0.3848
Volume 149.8 Å³ per formula unit, formation energy -32.87 eV per formula unit
Same arrangement of atoms: Li2MnTi3O8, Li2Cu3MnO8, Li2Ti3NbO8, Li2Mn3FeO8